JScSi, J = Dy, Ho, Er and Tm, space group Amm2 (No. 38) (computed, machine-learned potential, ±0.05 eV/atom)

| compound | a (Å) | b (Å) | c (Å) | volume per formula unit (Å³) | shortest distance from J (Å) | energy of formation (eV/atom) |
| --- | --- | --- | --- | --- | --- | --- |
| DyScSi | 6.137 | 14.363 | 9.047 | 66.5 | 2.78 | -0.484 |
| HoScSi | 6.117 | 14.347 | 9.018 | 65.9 | 2.78 | -0.488 |
| ErScSi | 6.096 | 14.336 | 8.989 | 65.5 | 2.78 | -0.486 |
| TmScSi | 6.083 | 14.318 | 8.966 | 65.1 | 2.76 | -0.474 |

---

QScSi, Q = La, Ce, Pr and Nd, space group I4/mmm (No. 139) (±0.05 eV per atom)

compound  a (Å)  c (Å)   Q–Si distance (Å)  formation energy from the elements (eV per formula unit)
LaScSi    4.336  16.029  3.20               -2.00
CeScSi    4.293  15.836  3.16               -2.00
PrScSi    4.286  15.775  3.15               -2.06
NdScSi    4.268  15.708  3.14               -2.07

---

T2ScSi2, T = La, Ce, Pr, Nd and Sm, space group P4/mbm (No. 127) (±0.05 eV/atom)

{"compound": "La2ScSi2", "a (Å)": "7.424", "c (Å)": "4.540", "volume per formula unit (Å³)": "125.1", "formation energy (eV/atom)": "-0.743"}
{"compound": "Ce2ScSi2", "a (Å)": "7.314", "c (Å)": "4.419", "volume per formula unit (Å³)": "118.2", "formation energy (eV/atom)": "-0.780"}
{"compound": "Pr2ScSi2", "a (Å)": "7.329", "c (Å)": "4.424", "volume per formula unit (Å³)": "118.8", "formation energy (eV/atom)": "-0.785"}
{"compound": "Nd2ScSi2", "a (Å)": "7.304", "c (Å)": "4.390", "volume per formula unit (Å³)": "117.1", "formation energy (eV/atom)": "-0.795"}
{"compound": "Sm2ScSi2", "a (Å)": "7.255", "c (Å)": "4.327", "volume per formula unit (Å³)": "113.9", "formation energy (eV/atom)": "-0.801"}